Crystal structure (calculated, machine-learned potential, ±1.2 kcal/mol per atom)

HoRhSi
Space group Pnma (No. 62), 12 atoms in the conventional cell
Cell: a = 6.825 Å, b = 4.189 Å, c = 7.323 Å
Ho ×4 at 0.0010 0.7500 0.1885
Si ×4 at 0.7958 0.7500 0.6062
Rh ×4 at 0.3481 0.2500 0.0673
Volume 52.3 Å³ per formula unit, formation energy -75 kcal/mol

---

Crystal structures (±0.05 eV/atom)

### BSn
Space group P6_3mc (No. 186), 4 atoms in the conventional cell
Cell: a = 3.627 Å, c = 6.363 Å
Sn ×2 at 0.3333 0.6667 0.3632
B ×2 at 0.3333 0.6667 0.0118
Volume 36.2 Å³ per formula unit, formation energy 0.742 eV/atom

### ZnMnSi2O6
Space group Pbca (No. 61), 80 atoms in the conventional cell
Cell: a = 5.230 Å, b = 18.435 Å, c = 8.929 Å
Mn ×8 at 0.3680 0.1223 0.9803
Zn ×8 at 0.6259 0.6251 0.1524
Si ×8 at 0.5456 0.2298 0.6595
Si ×8 at 0.7006 0.5251 0.8368
O ×8 at 0.9501 0.6923 0.4988
O ×8 at 0.2945 0.9358 0.0139
O ×8 at 0.7014 0.0624 0.3388
O ×8 at 0.9061 0.9477 0.2050
O ×8 at 0.9597 0.8172 0.6621
O ×8 at 0.1854 0.6986 0.7660
Volume 107.6 Å³ per formula unit, formation energy -2.713 eV/atom